Reactions of SrO with oxides of the lanthanides (computed, machine-learned potential, ±11 kJ/mol)

| element | reaction | energy per formula unit of product (kJ/mol) | change in volume (%) |
| --- | --- | --- | --- |
| La | La2O3 + SrO -> SrLa2O4 | 33 | 0.0 |
| Ce | Ce2O3 + SrO -> SrCe2O4 | 16 | -0.2 |
| Pr | Pr2O3 + SrO -> SrPr2O4 | 15 | -7.7 |
| Nd | Nd2O3 + SrO -> SrNd2O4 | 11 | -7.5 |
| Sm | Sm2O3 + SrO -> SrSm2O4 | 4 | -6.8 |
| Gd | Gd2O3 + SrO -> SrGd2O4 | 0 | -6.7 |
| Tb | Tb2O3 + SrO -> SrTb2O4 | -6 | -6.4 |
| Dy | Dy2O3 + SrO -> SrDy2O4 | -12 | -6.2 |
| Ho | Ho2O3 + SrO -> SrHo2O4 | -15 | -6.2 |
| Er | Er2O3 + SrO -> SrEr2O4 | -18 | -6.2 |
| Tm | Tm2O3 + SrO -> SrTm2O4 | -22 | -6.2 |
| Lu | Lu2O3 + SrO -> SrLu2O4 | -18 | -6.3 |

---

Relaxed crystal structures (±6 kJ/mol per atom)

### LiNdP4O12
Space group Cc (No. 9), 72 atoms in the conventional cell
Cell: a = 16.463 Å, b = 7.098 Å, c = 9.745 Å, β = 125.82 °
Li ×4 at 0.0651 0.8441 0.9361; neighbours 4 O at 1.89–2.11 Å
Nd ×4 at 0.9927 0.2205 0.7467; neighbours 8 O at 2.36–2.57 Å
P ×4 at 0.3487 0.3607 0.8107; neighbours 4 O at 1.48–1.60 Å
P ×4 at 0.1438 0.8561 0.7133; neighbours 4 O at 1.48–1.59 Å
P ×4 at 0.1392 0.4686 0.6178; neighbours 4 O at 1.48–1.59 Å
P ×4 at 0.3551 0.9635 0.8780; neighbours 4 O at 1.48–1.60 Å
O ×4 at 0.3633 0.3911 0.9745; neighbours 1 P at 1.48 Å, 1 Nd at 2.36 Å
O ×4 at 0.1155 0.9024 0.5415; neighbours 1 P at 1.49 Å, 1 Li at 2.00 Å, 1 Nd at 2.51 Å
O ×4 at 0.9296 0.9236 0.7967; neighbours 1 P at 1.48 Å, 1 Li at 1.89 Å, 1 Nd at 2.52 Å
O ×4 at 0.0785 0.9252 0.7613; neighbours 1 P at 1.48 Å, 1 Li at 1.93 Å, 1 Nd at 2.48 Å
O ×4 at 0.3264 0.1433 0.7591; neighbours 2 P at 1.60 Å
O ×4 at 0.1512 0.6330 0.7375; neighbours 2 P at 1.58–1.59 Å
O ×4 at 0.0716 0.5170 0.4353; neighbours 1 P at 1.48 Å, 1 Nd at 2.40 Å
O ×4 at 0.9303 0.5148 0.0577; neighbours 1 P at 1.48 Å, 1 Nd at 2.40 Å
O ×4 at 0.7476 0.0472 0.1588; neighbours 2 P at 1.58 Å
O ×4 at 0.7533 0.5781 0.3576; neighbours 2 P at 1.57–1.60 Å
O ×4 at 0.6129 0.2096 0.1654; neighbours 1 P at 1.50 Å, 1 Li at 2.11 Å, 1 Nd at 2.57 Å
O ×4 at 0.8758 0.6931 0.3020; neighbours 1 P at 1.48 Å, 1 Nd at 2.36 Å
Volume 230.8 Å³ per formula unit, formation energy -4797 kJ/mol

---

### UH12C4S3O8
Space group P2_1/c (No. 14), 112 atoms in the conventional cell
Cell: a = 12.823 Å, b = 7.876 Å, c = 12.107 Å, β = 95.67 °
U ×4 at 0.2850 0.2417 0.1349; neighbours 7 O at 1.78–2.47 Å
H ×4 at 0.0826 0.7804 0.9894; neighbours 1 C at 1.09 Å
H ×4 at 0.1094 0.6593 0.1150; neighbours 1 C at 1.09 Å
H ×4 at 0.9781 0.7328 0.0715; neighbours 1 C at 1.09 Å
H ×4 at 0.1113 0.7688 0.3001; neighbours 1 C at 1.09 Å
H ×4 at 0.9817 0.8586 0.2823; neighbours 1 C at 1.09 Å
H ×4 at 0.0902 0.9865 0.3374; neighbours 1 C at 1.09 Å
H ×4 at 0.4251 0.8991 0.0497; neighbours 1 C at 1.09 Å
H ×4 at 0.5158 0.7239 0.0575; neighbours 1 C at 1.09 Å
H ×4 at 0.4388 0.7667 0.1702; neighbours 1 C at 1.09 Å
H ×4 at 0.3545 0.7776 0.8511; neighbours 1 C at 1.09 Å
H ×4 at 0.4466 0.6056 0.8749; neighbours 1 C at 1.09 Å
H ×4 at 0.3106 0.5631 0.8333; neighbours 1 C at 1.09 Å
C ×4 at 0.0617 0.7589 0.0731; neighbours 3 H at 1.09 Å, 1 S at 1.78 Å
C ×4 at 0.0652 0.8833 0.2812; neighbours 3 H at 1.09 Å, 1 S at 1.78 Å
C ×4 at 0.4413 0.7711 0.0807; neighbours 3 H at 1.09 Å, 1 S at 1.77 Å
C ×4 at 0.3662 0.6471 0.8797; neighbours 3 H at 1.09 Å, 1 S at 1.77 Å
S ×4 at 0.0859 0.9536 0.1452; neighbours 1 O at 1.54 Å, 2 C at 1.78 Å
S ×4 at 0.3395 0.6377 0.0206; neighbours 1 O at 1.54 Å, 2 C at 1.77 Å
S ×4 at 0.2388 0.3987 0.3582; neighbours 4 O at 1.44–1.49 Å
O ×4 at 0.1640 0.3306 0.0764; neighbours 1 U at 1.78 Å
O ×4 at 0.4064 0.1523 0.1902; neighbours 1 U at 1.78 Å
O ×4 at 0.2093 0.2264 0.3144; neighbours 1 S at 1.49 Å, 1 U at 2.47 Å
O ×4 at 0.2991 0.4732 0.2711; neighbours 1 S at 1.49 Å, 1 U at 2.45 Å
O ×4 at 0.3108 0.3814 0.4617; neighbours 1 S at 1.49 Å, 1 U at 2.36 Å
O ×4 at 0.1485 0.4990 0.3779; neighbours 1 S at 1.44 Å
O ×4 at 0.2058 0.9754 0.1504; neighbours 1 S at 1.54 Å, 1 U at 2.35 Å
O ×4 at 0.3767 0.4583 0.0571; neighbours 1 S at 1.54 Å, 1 U at 2.32 Å
Volume 304.2 Å³ per formula unit, formation energy -2549 kJ/mol

---

Relaxed crystal structures (±0.7 kcal/mol per atom)

### Mn7O12
Space group Im-3 (No. 204), 38 atoms in the conventional cell
Cell: a = 7.192 Å
Mn ×6 at 0.0000 0.5000 0.5000; neighbours 8 O at 1.91–2.60 Å
Mn ×8 at 0.2500 0.7500 0.2500; neighbours 6 O at 1.91 Å
O ×24 at 0.8143 0.6891 0.5000; neighbours 4 Mn at 1.91–2.60 Å
Volume 186.0 Å³ per formula unit, formation energy -833 kcal/mol

### Cs2BaTa6Br15O3
Space group C2/c (No. 15), 108 atoms in the conventional cell
Cell: a = 9.690 Å, b = 16.822 Å, c = 17.824 Å, β = 90.23 °
Cs ×8 at 0.0029 0.3343 0.4560; neighbours 15 Br at 3.59–4.69 Å
Ba ×4 at 0.0000 0.3325 0.7500; neighbours 3 O at 2.69–2.72 Å, 6 Br at 3.45–3.47 Å
Ta ×8 at 0.9223 0.0923 0.8154; neighbours 1 O at 1.94 Å, 4 Br at 2.59–2.73 Å, 1 Ta at 2.78 Å
Ta ×8 at 0.3974 0.4130 0.8184; neighbours 1 O at 1.91 Å, 4 Br at 2.59–2.69 Å, 1 Ta at 2.82 Å
Ta ×8 at 0.6755 0.4935 0.8147; neighbours 1 O at 1.95 Å, 4 Br at 2.59–2.72 Å, 1 Ta at 2.82 Å
Br ×8 at 0.6193 0.3981 0.4148; neighbours 2 Ta at 2.60 Å, 2 Cs at 3.94–4.69 Å
Br ×8 at 0.0960 0.1107 0.4148; neighbours 2 Ta at 2.61 Å, 2 Cs at 3.94–4.60 Å
Br ×8 at 0.2872 0.4921 0.4158; neighbours 2 Ta at 2.59–2.64 Å, 2 Cs at 3.89–4.66 Å
Br ×8 at 0.8359 0.2258 0.8887; neighbours 1 Ta at 2.73 Å, 1 Ba at 3.45 Å, 2 Cs at 3.59–3.66 Å
Br ×8 at 0.2440 0.3038 0.8906; neighbours 1 Ta at 2.69 Å, 1 Ba at 3.47 Å, 2 Cs at 3.61–3.68 Å
Br ×8 at 0.9199 0.4704 0.8877; neighbours 1 Ta at 2.72 Å, 1 Ba at 3.47 Å, 2 Cs at 3.59–3.68 Å
Br ×8 at 0.8166 0.3956 0.2496; neighbours 2 Ta at 2.59 Å, 2 Cs at 4.19–4.22 Å
Br ×4 at 0.0000 0.2110 0.2500; neighbours 2 Ta at 2.61 Å, 2 Cs at 4.22 Å
O ×8 at 0.2554 0.0880 0.2500; neighbours 2 Ta at 1.91–1.95 Å, 1 Ba at 2.72 Å
O ×4 at 0.5000 0.3271 0.2500; neighbours 2 Ta at 1.94 Å, 1 Ba at 2.69 Å
Volume 726.3 Å³ per formula unit, formation energy -1039 kcal/mol

---

Relaxed crystal structures (±0.03 eV/atom)

### V6O5F19
Space group Cm (No. 8), 60 atoms in the conventional cell
Cell: a = 5.566 Å, b = 23.908 Å, c = 5.584 Å, β = 92.82 °
V ×2 at 0.9794 0.0000 0.0315; neighbours 5 F at 1.72–1.95 Å, 1 O at 2.33 Å
V ×4 at 0.9336 0.1665 0.5156; neighbours 2 O at 1.58–2.16 Å, 4 F at 1.74–2.45 Å
V ×4 at 0.9345 0.3333 0.9914; neighbours 2 O at 1.59–2.36 Å, 4 F at 1.73–2.23 Å
V ×2 at 0.4640 0.0000 0.5473; neighbours 1 O at 1.58 Å, 5 F at 1.73–2.40 Å
O ×4 at 0.7287 0.3328 0.7829; neighbours 2 V at 1.59–2.16 Å
O ×2 at 0.2700 0.0000 0.7445; neighbours 2 V at 1.58–2.33 Å
O ×4 at 0.2366 0.3331 0.7099; neighbours 2 V at 1.58–2.36 Å
F ×4 at 0.7690 0.3336 0.2485; neighbours 2 V at 1.74–2.45 Å
F ×4 at 0.0276 0.0703 0.9907; neighbours 1 V at 1.72 Å
F ×4 at 0.0258 0.2358 0.4986; neighbours 1 V at 1.74 Å
F ×4 at 0.0292 0.4023 0.9832; neighbours 1 V at 1.73 Å
F ×4 at 0.0260 0.0973 0.5033; neighbours 1 V at 1.74 Å
F ×4 at 0.0312 0.2644 0.9876; neighbours 1 V at 1.73 Å
F ×4 at 0.0182 0.4298 0.4936; neighbours 1 V at 1.73 Å
F ×2 at 0.7446 0.0000 0.7640; neighbours 2 V at 1.93 Å
F ×2 at 0.2448 0.0000 0.2720; neighbours 2 V at 1.91–1.95 Å
F ×4 at 0.2595 0.3339 0.2410; neighbours 2 V at 1.77–2.23 Å
F ×2 at 0.7586 0.0000 0.2485; neighbours 2 V at 1.77–2.40 Å
Volume 371.1 Å³ per formula unit, formation energy -2.654 eV/atom

### Ba2MgBi2O6
Space group Cm (No. 8), 22 atoms in the conventional cell
Cell: a = 10.244 Å, b = 6.194 Å, c = 7.560 Å, β = 118.45 °
Ba ×2 at 0.2856 0.0000 0.8087; neighbours 9 O at 2.51–3.16 Å
Ba ×2 at 0.2065 0.5000 0.0432; neighbours 7 O at 2.61–3.55 Å
Mg ×2 at 0.4066 0.5000 0.6770; neighbours 3 O at 1.85–1.89 Å
Bi ×2 at 0.0774 0.0000 0.1556; neighbours 3 O at 2.03–2.05 Å
Bi ×2 at 0.5065 0.0000 0.5190; neighbours 4 O at 2.14–2.57 Å
O ×4 at 0.9389 0.2451 0.1456; neighbours 1 Bi at 2.05 Å, 3 Ba at 2.61–3.55 Å
O ×4 at 0.0188 0.2571 0.7274; neighbours 1 Mg at 1.89 Å, 1 Bi at 2.14 Å, 3 Ba at 2.70–3.12 Å
O ×2 at 0.2354 0.0000 0.4496; neighbours 2 Bi at 2.03–2.57 Å, 1 Ba at 2.51 Å
O ×2 at 0.2411 0.5000 0.7154; neighbours 1 Mg at 1.85 Å, 1 Bi at 2.14 Å, 3 Ba at 2.67–3.16 Å
Volume 210.9 Å³ per formula unit, formation energy -2.038 eV/atom

---

Reactions of solids, 0 K

3 TiO2 + CaO ⟶ CaTi3O7
Formation energies (eV): TiO2 -9.833; CaO -6.584; CaTi3O7 -36.103.
ΔE = 1×(-36.103) − 3×(-9.833) − 1×(-6.584) ≈ -0.02 ± 0.18 eV

Ta2O5 + As2O3 ⟶ 2 TaAsO4
Formation energies (eV): Ta2O5 -21.48; As2O3 -6.90; TaAsO4 -13.99.
ΔE = 2×(-13.99) − 1×(-21.48) − 1×(-6.90) = 0.40 ± 0.2 eV

---

Reactions of CO2 with oxides of the alkaline earth metals (±1.9 kcal/mol)

element  reaction           reaction energy per formula unit formed (kcal/mol)
Mg       MgO + CO2 = MgCO3  -22
Ca       CaO + CO2 = CaCO3  -38
Sr       SrO + CO2 = SrCO3  -52
Ba       BaO + CO2 = BaCO3  -60